# Crystal structures of SmNi2As2 (calculated, ±3 kJ/mol)

A) I4/mmm, 80.4 Å³ per formula unit, relative energy 8.0 kJ/mol; a = 4.040 Å, c = 9.850 Å
   Sm (0.000, 0.000, 0.000): 10 As at 3.13–3.65 Å, 8 Ni at 3.19 Å, 4 Sm at 4.04 Å
   Ni (0.000, 0.500, 0.250): 4 As at 2.34 Å, 4 Ni at 2.86 Å, 4 Sm at 3.19 Å
   As (0.000, 0.000, 0.371): 4 Ni at 2.34 Å, 1 As at 2.55 Å, 5 Sm at 3.13–3.65 Å

B) P4/nmm, 80.5 Å³ per formula unit, relative energy 0.0 kJ/mol; a = 4.152 Å, c = 9.340 Å; origin choice 2
   Sm (0.750, 0.750, 0.249): 9 Ni at 3.12–3.46 Å, 9 As at 3.13–3.54 Å, 4 Sm at 4.15 Å
   Ni (0.750, 0.250, 0.000): 4 As at 2.41 Å, 4 Ni at 2.94 Å, 4 Sm at 3.12 Å
   Ni (0.750, 0.750, 0.619): 5 As at 2.34 Å, 5 Sm at 3.19–3.46 Å
   As (0.750, 0.250, 0.500): 4 Ni at 2.35 Å, 4 Sm at 3.13 Å
   As (0.750, 0.750, 0.869): 5 Ni at 2.34–2.41 Å, 5 Sm at 3.14–3.54 Å

# Crystal structures of SmNiSb (±0.5 kcal/mol)

a) P6_3/mmc, 64.5 Å³ per formula unit, relative energy 0.0 kcal/mol; a = 4.336 Å, c = 7.926 Å
   Sm (0.000, 0.000, 0.000): 6 Ni at 3.19 Å, 6 Sb at 3.19 Å, 8 Sm at 3.96–4.34 Å
   Ni (0.333, 0.667, 0.250): 3 Sb at 2.50 Å, 6 Sm at 3.19 Å
   Sb (0.333, 0.667, 0.750): 3 Ni at 2.50 Å, 6 Sm at 3.19 Å
b) P-6m2, 65.2 Å³ per formula unit, relative energy 1.5 kcal/mol; a = 4.305 Å, c = 4.062 Å
   Sm (0.333, 0.667, 0.500): 6 Sb at 3.21 Å, 6 Ni at 3.21 Å, 8 Sm at 4.06–4.31 Å
   Ni (0.667, 0.333, 0.000): 3 Sb at 2.49 Å, 6 Sm at 3.21 Å
   Sb (0.000, 0.000, 0.000): 3 Ni at 2.49 Å, 6 Sm at 3.21 Å

# Crystal structures of SmNiSn (±1.9 kJ/mol)

a) P-62m, 60.6 Å³ per formula unit, energy above the lowest 5.3 kJ/mol
   Sm: 5 Ni at 2.96–2.98 Å, 6 Sn at 3.15–3.28 Å, 6 Sm at 3.81–3.97 Å
   Ni: 3 Sn at 2.76 Å, 6 Sm at 2.96 Å
   Ni: 6 Sn at 2.71 Å, 3 Sm at 2.98 Å
   Sn: 4 Ni at 2.71–2.76 Å, 6 Sm at 3.15–3.28 Å, 2 Sn at 3.19 Å

b) Pnma, 62.1 Å³ per formula unit, energy above the lowest 0.0 kJ/mol
   Sm: 6 Ni at 3.01–3.36 Å, 6 Sn at 3.14–3.23 Å, 6 Sm at 3.71–4.50 Å
   Ni: 4 Sn at 2.60–2.78 Å, 6 Sm at 3.01–3.36 Å
   Sn: 4 Ni at 2.60–2.78 Å, 6 Sm at 3.14–3.23 Å